Crystal structure (calculated, from a machine-learned potential, ±1.2 kcal/mol per atom)

CaZn2As2
Space group P-3m1 (No. 164), 5 atoms in the conventional cell
Cell: a = 4.146 Å, c = 6.972 Å
Ca ×1 at 0.0000 0.0000 0.5000
Zn ×2 at 0.3333 0.6667 0.1307
As ×2 at 0.3333 0.6667 0.7576
Volume 103.8 Å³ per formula unit, formation energy −91 kcal/mol